Relaxed crystal structure (computed, from a machine-learned potential, ±0.05 eV/atom)

NiFe10N8
Space group C2/m (No. 12), 38 atoms in the conventional cell
Cell: a = 14.433 Å, b = 3.996 Å, c = 6.384 Å, β = 105.76 °
Fe ×4 at 0.2284 0.0000 0.6379
Fe ×4 at 0.0422 0.0000 0.7302
Fe ×4 at 0.3155 0.0000 0.1055
Fe ×4 at 0.3987 0.0000 0.5287
Fe ×4 at 0.3571 0.5000 0.8098
Ni ×2 at 0.0000 0.5000 0.0000
N ×4 at 0.0973 0.0000 0.4525
N ×4 at 0.1803 0.0000 0.9161
N ×4 at 0.3634 0.0000 0.8104
N ×4 at 0.0453 0.5000 0.7362
Volume 177.2 Å³ per formula unit, formation energy 0.131 eV/atom

Relaxed crystal structures (±1.2 kcal/mol per atom)

Fe2NO8
Space group Pc (No. 7), 22 atoms in the conventional cell
Cell: a = 2.806 Å, b = 9.207 Å, c = 9.569 Å, β = 90.00 °
Fe ×2; neighbours 6 O at 1.80–1.90 Å
Fe ×2; neighbours 6 O at 1.64–2.05 Å
N ×2; neighbours 3 O at 1.23 Å
O ×2; neighbours 3 Fe at 1.88 Å
O ×2; neighbours 3 Fe at 1.89 Å
O ×2; neighbours 3 Fe at 1.89–2.05 Å
O ×2; neighbours 2 Fe at 1.80 Å
O ×2; neighbours 1 N at 1.23 Å
O ×2; neighbours 1 N at 1.24 Å
O ×2; neighbours 1 N at 1.23 Å
O ×2; neighbours 1 Fe at 1.64 Å
Volume 123.6 Å³ per formula unit, formation energy -117 kcal/mol

FeNS2O8
Space group P1 (No. 1), 24 atoms in the conventional cell
Cell: a = 4.866 Å, b = 4.867 Å, c = 16.008 Å, α = 82.46 °, β = 85.95 °, γ = 60.04 °
Fe ×1; neighbours 6 O at 1.92–2.09 Å
Fe ×1; neighbours 6 O at 1.92–2.09 Å
S ×1; neighbours 4 O at 1.44–1.61 Å
S ×1; neighbours 4 O at 1.44–1.61 Å
S ×1; neighbours 4 O at 1.41–1.49 Å
S ×1; neighbours 4 O at 1.41–1.49 Å
N ×1; neighbours 1 O at 1.35 Å
N ×1; neighbours 1 O at 1.35 Å
O ×1; neighbours 1 N at 1.35 Å, 1 S at 1.61 Å
O ×1; neighbours 1 N at 1.35 Å, 1 S at 1.61 Å
O ×1; neighbours 1 S at 1.45 Å, 1 Fe at 2.08 Å
O ×1; neighbours 1 S at 1.44 Å, 1 Fe at 2.08 Å
O ×1; neighbours 1 S at 1.44 Å, 1 Fe at 2.09 Å
O ×1; neighbours 1 S at 1.44 Å, 1 Fe at 2.08 Å
O ×1; neighbours 1 S at 1.44 Å, 1 Fe at 2.09 Å
O ×1; neighbours 1 S at 1.45 Å, 1 Fe at 2.08 Å
O ×1; neighbours 1 S at 1.41 Å
O ×1; neighbours 1 S at 1.41 Å
O ×1; neighbours 1 S at 1.49 Å, 1 Fe at 1.92 Å
O ×1; neighbours 1 S at 1.49 Å, 1 Fe at 1.92 Å
O ×1; neighbours 1 S at 1.49 Å, 1 Fe at 1.92 Å
O ×1; neighbours 1 S at 1.49 Å, 1 Fe at 1.92 Å
O ×1; neighbours 1 S at 1.49 Å, 1 Fe at 1.92 Å
O ×1; neighbours 1 S at 1.49 Å, 1 Fe at 1.92 Å
Volume 162.8 Å³ per formula unit, formation energy -284 kcal/mol

FeNSO
Space group P2_1/c (No. 14), 64 atoms in the conventional cell
Cell: a = 10.044 Å, b = 9.541 Å, c = 13.956 Å, β = 122.46 °
Fe ×4; neighbours 1 N at 1.65 Å, 3 S at 2.18 Å, 3 Fe at 2.59–2.61 Å
Fe ×4; neighbours 1 N at 1.65 Å, 3 S at 2.18 Å, 3 Fe at 2.59–2.61 Å
Fe ×4; neighbours 1 N at 1.65 Å, 3 S at 2.17 Å, 3 Fe at 2.59 Å
Fe ×4; neighbours 1 N at 1.65 Å, 3 S at 2.18 Å, 3 Fe at 2.59–2.61 Å
S ×4; neighbours 3 Fe at 2.18 Å
S ×4; neighbours 3 Fe at 2.19 Å
S ×4; neighbours 3 Fe at 2.17 Å
S ×4; neighbours 3 Fe at 2.18 Å
N ×4; neighbours 1 O at 1.16 Å, 1 Fe at 1.65 Å
N ×4; neighbours 1 O at 1.16 Å, 1 Fe at 1.65 Å
N ×4; neighbours 1 O at 1.16 Å, 1 Fe at 1.65 Å
N ×4; neighbours 1 O at 1.16 Å, 1 Fe at 1.65 Å
O ×4; neighbours 1 N at 1.16 Å
O ×4; neighbours 1 N at 1.16 Å
O ×4; neighbours 1 N at 1.16 Å
O ×4; neighbours 1 N at 1.16 Å
Volume 70.5 Å³ per formula unit, formation energy -21 kcal/mol

FeN2S2O14
Space group P1 (No. 1), 38 atoms in the conventional cell
Cell: a = 5.414 Å, b = 9.950 Å, c = 10.702 Å, α = 89.94 °, β = 82.67 °, γ = 79.02 °
Fe ×1; neighbours 5 O at 1.60–2.28 Å
Fe ×1; neighbours 6 O at 1.61–2.23 Å
S ×1; neighbours 3 O at 1.42 Å
S ×1; neighbours 4 O at 1.42–1.77 Å
S ×1; neighbours 4 O at 1.43–1.68 Å
S ×1; neighbours 4 O at 1.41–1.58 Å
N ×1; neighbours 2 O at 1.17–1.22 Å
N ×1; neighbours 2 O at 1.17–1.22 Å
N ×1; neighbours 2 O at 1.19 Å
N ×1; neighbours 1 O at 1.07 Å
O ×1; neighbours 1 Fe at 1.61 Å
O ×1; neighbours 1 O at 1.31 Å, 1 Fe at 2.20 Å
O ×1; neighbours 1 O at 1.21 Å, 1 Fe at 2.28 Å
O ×1; neighbours 1 Fe at 1.60 Å
O ×1; neighbours 1 N at 1.19 Å
O ×1; neighbours 1 Fe at 1.60 Å
O ×1; neighbours 1 N at 1.22 Å, 1 Fe at 2.17 Å
O ×1; neighbours 1 N at 1.22 Å, 1 Fe at 2.23 Å
O ×1; neighbours 1 S at 1.42 Å
O ×1; neighbours 1 S at 1.42 Å
O ×1; neighbours 1 S at 1.45 Å
O ×1; neighbours 2 S at 1.58–1.68 Å
O ×1; neighbours 1 S at 1.42 Å
O ×1; neighbours 1 S at 1.42 Å
O ×1; neighbours 1 S at 1.43 Å
O ×1; neighbours 1 S at 1.47 Å, 1 Fe at 2.18 Å
O ×1; neighbours 1 S at 1.41 Å
O ×1; neighbours 1 S at 1.44 Å
O ×1; neighbours 1 S at 1.46 Å, 1 Fe at 2.11 Å
O ×1; neighbours 1 S at 1.42 Å
O ×1; neighbours 1 N at 1.19 Å
O ×1; neighbours 1 N at 1.07 Å
O ×1; neighbours 1 N at 1.17 Å
O ×1; neighbours 1 N at 1.17 Å
O ×1; neighbours 1 S at 1.50 Å, 1 Fe at 1.95 Å
O ×1; neighbours 1 O at 1.21 Å
O ×1; neighbours 1 O at 1.31 Å, 1 S at 1.77 Å
O ×1; neighbours 1 Fe at 1.61 Å
Volume 280.6 Å³ per formula unit, formation energy -253 kcal/mol

FeNSe2O8
Space group Cm (No. 8), 24 atoms in the conventional cell
Cell: a = 8.127 Å, b = 5.413 Å, c = 7.581 Å, β = 104.70 °
Fe ×2; neighbours 6 O at 1.94–2.04 Å
Se ×2; neighbours 4 O at 1.62–1.65 Å
Se ×2; neighbours 3 O at 1.67–1.71 Å
N ×2; neighbours 1 O at 1.08 Å
O ×4; neighbours 1 Se at 1.65 Å, 1 Fe at 2.02 Å
O ×2; neighbours 1 Se at 1.63 Å, 1 Fe at 1.97 Å
O ×2; neighbours 1 Se at 1.67 Å, 1 Fe at 1.94 Å
O ×4; neighbours 1 Se at 1.71 Å, 1 Fe at 2.04 Å
O ×2; neighbours 1 Se at 1.62 Å
O ×2; neighbours 1 N at 1.08 Å
Volume 161.3 Å³ per formula unit, formation energy -217 kcal/mol

PdFe3N
Space group Pm-3m (No. 221), 5 atoms in the conventional cell
Cell: a = 3.847 Å
Fe ×3; neighbours 2 N at 1.92 Å, 4 Pd at 2.72 Å, 8 Fe at 2.72 Å
Pd ×1; neighbours 12 Fe at 2.72 Å
N ×1; neighbours 6 Fe at 1.92 Å
Volume 56.9 Å³ per formula unit, formation energy -15 kcal/mol

Fe3RhN
Space group Pm-3m (No. 221), 5 atoms in the conventional cell
Cell: a = 3.832 Å
Fe ×3; neighbours 2 N at 1.92 Å, 4 Rh at 2.71 Å, 8 Fe at 2.71 Å
Rh ×1; neighbours 12 Fe at 2.71 Å
N ×1; neighbours 6 Fe at 1.92 Å
Volume 56.3 Å³ per formula unit, formation energy -7 kcal/mol

Fe4RuN4
Space group P-1 (No. 2), 18 atoms in the conventional cell
Cell: a = 4.953 Å, b = 4.974 Å, c = 7.902 Å, α = 84.72 °, β = 74.38 °, γ = 69.74 °
Fe ×2; neighbours 4 N at 1.85–1.98 Å
Fe ×2; neighbours 4 N at 1.94–2.02 Å
Fe ×2; neighbours 5 N at 2.05–2.17 Å, 1 Ru at 2.69 Å
Fe ×2; neighbours 5 N at 2.00–2.15 Å, 1 Ru at 2.70 Å
Ru ×2; neighbours 4 N at 1.90–2.20 Å, 2 Fe at 2.69 Å
N ×2; neighbours 5 Fe at 1.93–2.09 Å, 1 Ru at 2.03 Å
N ×2; neighbours 3 Fe at 1.85–1.96 Å, 1 Ru at 1.90 Å
N ×2; neighbours 5 Fe at 1.98–2.10 Å, 1 Ru at 2.20 Å
N ×2; neighbours 5 Fe at 1.93–2.17 Å, 1 Ru at 2.04 Å
Volume 87.9 Å³ per formula unit, formation energy 59 kcal/mol